## Relaxed crystal structures (computed, ±0.05 eV per atom)

Fe7Sb3P3Cl3O18
Space group P1 (No. 1), 136 atoms in the conventional cell
Cell: a = 5.167 Å, b = 14.832 Å, c = 25.572 Å, α = 89.97 °, β = 89.95 °, γ = 89.73 °
Fe: neighbours 5 to 6 O at 1.98–2.36 Å, 0 to 1 Cl at 2.37–2.50 Å, 0 to 2 Fe at 2.58 Å
Sb: neighbours 4 O at 2.02–2.25 Å
P: neighbours 4 O at 1.52–1.56 Å
Cl: neighbours 2 Fe at 2.37–2.50 Å
O: neighbours 0 to 2 Sb at 2.02–2.25 Å, 2 Fe at 1.98–2.36 Å, 0 to 1 P at 1.52–1.56 Å
Volume 489.9 Å³ per formula unit, formation energy -63.17 eV per formula unit

LiAg4Y4O12
Space group P1 (No. 1), 21 atoms in the conventional cell
Cell: a = 6.035 Å, b = 6.891 Å, c = 6.975 Å, α = 89.85 °, β = 71.76 °, γ = 89.87 °
Li ×1 at 0.8035 0.7504 0.7743; neighbours 3 O at 1.79–1.99 Å
Y ×1 at 0.0340 0.2520 0.8857; neighbours 8 O at 2.27–2.66 Å
Y ×1 at 0.4404 0.7457 0.5487; neighbours 6 O at 2.23–2.31 Å
Y ×1 at 0.5753 0.2548 0.4446; neighbours 6 O at 2.23–2.32 Å
Y ×1 at 0.9883 0.7496 0.1216; neighbours 8 O at 2.28–2.81 Å
Ag ×1 at 0.0281 0.4861 0.4764; neighbours 5 O at 2.11–2.59 Å
Ag ×1 at 0.5085 0.4973 0.0038; neighbours 4 O at 1.95–2.04 Å
Ag ×1 at 0.5078 0.0030 0.0034; neighbours 4 O at 1.94–2.04 Å
Ag ×1 at 0.0189 0.0077 0.4875; neighbours 5 O at 1.99–2.75 Å
O ×1 at 0.7324 0.5544 0.3760; neighbours 1 Ag at 2.16 Å, 3 Y at 2.23–2.37 Å
O ×1 at 0.1729 0.4562 0.0874; neighbours 2 Ag at 1.95–2.59 Å, 2 Y at 2.28–2.33 Å
O ×1 at 0.8458 0.9516 0.9244; neighbours 1 Li at 1.81 Å, 1 Ag at 1.97 Å, 2 Y at 2.30–2.34 Å
O ×1 at 0.2760 0.0510 0.6071; neighbours 1 Ag at 2.00 Å, 3 Y at 2.29–2.46 Å
O ×1 at 0.2880 0.4471 0.6248; neighbours 1 Ag at 2.15 Å, 3 Y at 2.23–2.39 Å
O ×1 at 0.8475 0.5466 0.9174; neighbours 1 Li at 1.79 Å, 1 Ag at 1.97 Å, 2 Y at 2.30–2.34 Å
O ×1 at 0.1740 0.0452 0.0744; neighbours 2 Ag at 1.94–2.75 Å, 2 Y at 2.27–2.30 Å
O ×1 at 0.7449 0.9496 0.3924; neighbours 1 Ag at 2.01 Å, 3 Y at 2.30–2.43 Å
O ×1 at 0.1862 0.7620 0.3707; neighbours 2 Ag at 2.01–2.15 Å, 2 Y at 2.26–2.40 Å
O ×1 at 0.5905 0.2495 0.1164; neighbours 2 Ag at 2.00 Å, 2 Y at 2.26–2.66 Å
O ×1 at 0.4559 0.7505 0.8718; neighbours 1 Li at 1.99 Å, 2 Ag at 2.04 Å, 2 Y at 2.29–2.81 Å
O ×1 at 0.8406 0.2397 0.6212; neighbours 2 Ag at 1.99–2.11 Å, 2 Y at 2.31–2.47 Å
Volume 275.5 Å³ per formula unit, formation energy -41.61 eV per formula unit

Nd3Tm
Space group P6_3/mmc (No. 194), 8 atoms in the conventional cell
Cell: a = 7.218 Å, c = 5.769 Å
Nd ×6 at 0.3364 0.1682 0.7500; neighbours 4 Tm at 3.55–3.61 Å, 8 Nd at 3.57–3.64 Å
Tm ×2 at 0.6667 0.3333 0.2500; neighbours 12 Nd at 3.55–3.61 Å
Volume 130.2 Å³ per formula unit, formation energy 0.06 eV per formula unit

Li3ZrNbTe2O12
Space group P1 (No. 1), 19 atoms in the conventional cell
Cell: a = 5.092 Å, b = 5.431 Å, c = 7.473 Å, α = 85.21 °, β = 89.78 °, γ = 89.97 °
Li ×1 at 0.4992 0.9462 0.7211; neighbours 6 O at 1.93–2.43 Å
Li ×1 at 0.9969 0.4483 0.7290; neighbours 6 O at 1.95–2.47 Å
Li ×1 at 0.0035 0.4093 0.2071; neighbours 6 O at 1.94–2.25 Å
Zr ×1 at 0.0000 0.9874 0.0099; neighbours 6 O at 2.01–2.13 Å
Nb ×1 at 0.4979 0.5137 0.4862; neighbours 6 O at 1.89–2.08 Å
Te ×1 at 0.4969 0.4999 0.9955; neighbours 6 O at 1.86–2.01 Å
Te ×1 at 0.9978 0.0080 0.5051; neighbours 6 O at 1.85–1.96 Å
O ×1 at 0.1860 0.3195 0.4472; neighbours 1 Nb at 1.94 Å, 1 Te at 1.96 Å, 2 Li at 2.05–2.47 Å
O ×1 at 0.3774 0.5121 0.7526; neighbours 1 Te at 1.91 Å, 2 Li at 1.98–2.43 Å, 1 Nb at 2.08 Å
O ×1 at 0.3049 0.8193 0.4537; neighbours 1 Te at 1.92 Å, 1 Nb at 1.93 Å, 1 Li at 2.39 Å
O ×1 at 0.1268 0.0204 0.7399; neighbours 1 Te at 1.88 Å, 2 Li at 1.95–2.41 Å, 1 Zr at 2.11 Å
O ×1 at 0.1963 0.6696 0.0714; neighbours 1 Te at 1.90 Å, 1 Li at 1.94 Å, 1 Zr at 2.01 Å
O ×1 at 0.6655 0.8069 0.9382; neighbours 1 Te at 1.89 Å, 1 Li at 1.93 Å, 1 Zr at 2.06 Å
O ×1 at 0.3137 0.2098 0.0629; neighbours 1 Te at 1.86 Å, 1 Zr at 2.06 Å, 1 Li at 2.24 Å
O ×1 at 0.8875 0.0287 0.2693; neighbours 1 Te at 1.85 Å, 1 Zr at 2.05 Å, 1 Li at 2.16 Å
O ×1 at 0.8091 0.3326 0.9482; neighbours 1 Te at 1.88 Å, 2 Li at 1.95–2.25 Å, 1 Zr at 2.13 Å
O ×1 at 0.6273 0.5110 0.2485; neighbours 1 Nb at 1.89 Å, 1 Te at 2.01 Å, 1 Li at 2.02 Å
O ×1 at 0.7046 0.2062 0.5741; neighbours 1 Te at 1.93 Å, 2 Li at 2.01–2.36 Å, 1 Nb at 2.04 Å
O ×1 at 0.8087 0.7105 0.5701; neighbours 1 Te at 1.91 Å, 2 Li at 2.02–2.37 Å, 1 Nb at 2.04 Å
Volume 206.0 Å³ per formula unit, formation energy −41.63 eV per formula unit

PmGdHg2
Space group Fm-3m (No. 225), 16 atoms in the conventional cell
Cell: a = 7.430 Å
Pm ×4 at 0.0000 0.5000 0.0000; neighbours 8 Hg at 3.22 Å, 6 Gd at 3.72 Å
Gd ×4 at 0.0000 0.0000 0.0000; neighbours 8 Hg at 3.22 Å, 6 Pm at 3.72 Å
Hg ×8 at 0.2500 0.2500 0.7500; neighbours 4 Pm at 3.22 Å, 4 Gd at 3.22 Å
Volume 102.5 Å³ per formula unit, formation energy −2.55 eV per formula unit
Same arrangement of atoms: DyYCu2, AcAgTe2, Be2RhPt, CaTmHg2

TiPO4
Space group Pnma (No. 62), 24 atoms in the conventional cell
Cell: a = 9.767 Å, b = 5.831 Å, c = 4.920 Å
Ti ×4 at 0.2342 0.2500 0.5505; neighbours 6 O at 1.92–2.15 Å
P ×4 at 0.4104 0.2500 0.1205; neighbours 4 O at 1.51–1.56 Å
O ×4 at 0.6237 0.7500 0.1801; neighbours 1 P at 1.52 Å, 1 Ti at 1.92 Å
O ×8 at 0.1589 0.9556 0.7682; neighbours 1 P at 1.56 Å, 2 Ti at 2.11–2.15 Å
O ×4 at 0.5641 0.2500 0.1581; neighbours 1 P at 1.51 Å, 1 Ti at 1.95 Å
Volume 70.0 Å³ per formula unit, formation energy −16.99 eV per formula unit

IrSi2
Space group Fm-3m (No. 225), 12 atoms in the conventional cell
Cell: a = 5.659 Å
Si ×8 at 0.2500 0.7500 0.7500; neighbours 4 Ir at 2.45 Å
Ir ×4 at 0.5000 0.0000 0.5000; neighbours 8 Si at 2.45 Å
Volume 45.3 Å³ per formula unit, formation energy −1.29 eV per formula unit
Same arrangement of atoms: YH2, Li2N, BaCl2, VH2

Li7Mn5O12
Space group C2/m (No. 12), 48 atoms in the conventional cell
Cell: a = 5.110 Å, b = 8.455 Å, c = 9.595 Å, β = 97.66 °
Li ×2 at 0.5000 0.5000 0.0000; neighbours 6 O at 2.05–2.14 Å
Li ×4 at 0.2440 0.5000 0.2416; neighbours 6 O at 2.05–2.15 Å
Li ×8 at 0.2385 0.1632 0.2448; neighbours 6 O at 1.99–2.24 Å
Mn ×2 at 0.5000 0.0000 0.5000; neighbours 6 O at 1.92–2.21 Å, 2 Mn at 2.82 Å
Mn ×4 at 0.5000 0.8322 0.0000; neighbours 6 O at 1.91–1.93 Å
Mn ×4 at 0.5000 0.3332 0.5000; neighbours 6 O at 1.92–2.19 Å, 1 Mn at 2.82 Å
O ×4 at 0.3912 0.0000 0.1120; neighbours 2 Mn at 1.91 Å, 4 Li at 2.05–2.14 Å
O ×4 at 0.4002 0.5000 0.6197; neighbours 3 Mn at 1.93–2.21 Å, 3 Li at 2.08–2.10 Å
O ×8 at 0.3457 0.6781 0.1098; neighbours 2 Mn at 1.91–1.93 Å, 4 Li at 1.99–2.24 Å
O ×8 at 0.3988 0.1668 0.6175; neighbours 3 Mn at 1.92–2.19 Å, 3 Li at 2.13–2.15 Å
Volume 205.4 Å³ per formula unit, formation energy −52.62 eV per formula unit

Mg5PbS6O24
Space group P-3 (No. 147), 108 atoms in the conventional cell
Cell: a = 14.302 Å, c = 7.244 Å
Mg ×6 at 0.6536 0.6520 0.9593; neighbours 6 O at 1.95–2.18 Å
Mg ×6 at 0.3182 0.9961 0.5543; neighbours 6 O at 1.95–2.20 Å
Mg ×2 at 0.6667 0.3333 0.4993; neighbours 6 O at 2.09–2.10 Å
Mg ×1 at 0.0000 0.0000 0.0000; neighbours 6 O at 2.08 Å
Pb ×2 at 0.6667 0.3333 0.0041; neighbours 12 O at 2.60–3.04 Å
Pb ×1 at 0.0000 0.0000 0.5000; neighbours 12 O at 2.67–2.96 Å
S ×6 at 0.9028 0.7703 0.7586; neighbours 4 O at 1.45–1.48 Å
S ×6 at 0.2022 0.7647 0.7397; neighbours 4 O at 1.44–1.48 Å
S ×6 at 0.5359 0.4302 0.7372; neighbours 4 O at 1.44–1.48 Å
O ×6 at 0.2933 0.7463 0.7031; neighbours 1 S at 1.48 Å, 1 Mg at 2.10 Å, 1 Pb at 2.60 Å
O ×6 at 0.4927 0.3856 0.9215; neighbours 1 S at 1.48 Å, 1 Mg at 2.07 Å, 1 Pb at 3.00 Å
O ×6 at 0.9430 0.7734 0.5699; neighbours 1 S at 1.47 Å, 1 Mg at 2.07 Å, 1 Pb at 2.96 Å
O ×6 at 0.9236 0.5459 0.5969; neighbours 1 S at 1.44 Å, 1 Mg at 1.97 Å
O ×6 at 0.9230 0.8792 0.8043; neighbours 1 S at 1.47 Å, 1 Mg at 2.08 Å, 1 Pb at 2.67 Å
O ×6 at 0.5765 0.5478 0.7428; neighbours 1 S at 1.48 Å, 2 Mg at 2.06–2.20 Å
O ×6 at 0.7848 0.6957 0.7630; neighbours 1 S at 1.48 Å, 2 Mg at 2.09–2.18 Å
O ×6 at 0.1489 0.7075 0.9107; neighbours 1 S at 1.47 Å, 1 Mg at 2.07 Å, 1 Pb at 3.04 Å
O ×6 at 0.1299 0.7280 0.5839; neighbours 1 S at 1.44 Å, 1 Mg at 1.95 Å
O ×6 at 0.6276 0.4138 0.6978; neighbours 1 S at 1.47 Å, 1 Mg at 2.09 Å, 1 Pb at 2.68 Å
O ×6 at 0.2465 0.8823 0.7636; neighbours 1 S at 1.48 Å, 2 Mg at 2.08–2.13 Å
O ×6 at 0.9574 0.7374 0.8887; neighbours 1 S at 1.45 Å, 1 Mg at 1.95 Å
Volume 427.7 Å³ per formula unit, formation energy −77.37 eV per formula unit
Same arrangement of atoms: PbMn5S6O24, BaMn5S6O24